Relaxed crystal structures (computed, from a machine-learned potential, ±0.05 eV/atom)

### CdCu10Fe4Sn5Se20
Space group I-4 (No. 82), 80 atoms in the conventional cell
Cell: a = 12.804 Å, c = 11.259 Å
Cd ×2 at 0.0000 0.0000 0.5000; neighbours 4 Se at 2.62 Å
Fe ×8 at 0.1012 0.7006 0.9991; neighbours 4 Se at 2.46 Å
Cu ×8 at 0.7980 0.1024 0.7531; neighbours 4 Se at 2.41 Å
Cu ×2 at 0.5000 0.0000 0.2500; neighbours 4 Se at 2.42 Å
Cu ×2 at 0.0000 0.5000 0.2500; neighbours 4 Se at 2.42 Å
Cu ×8 at 0.7024 0.3997 0.7470; neighbours 4 Se at 2.41 Å
Sn ×8 at 0.5988 0.1982 0.9995; neighbours 4 Se at 2.54 Å
Sn ×2 at 0.5000 0.5000 0.5000; neighbours 4 Se at 2.55 Å
Se ×8 at 0.8493 0.4558 0.3694; neighbours 2 Cu at 2.41 Å, 1 Fe at 2.46 Å, 1 Sn at 2.54 Å
Se ×8 at 0.4486 0.6539 0.3679; neighbours 2 Cu at 2.41 Å, 1 Fe at 2.46 Å, 1 Sn at 2.55 Å
Se ×8 at 0.0510 0.8458 0.3588; neighbours 2 Cu at 2.41 Å, 1 Sn at 2.54 Å, 1 Cd at 2.62 Å
Se ×8 at 0.6486 0.0545 0.3673; neighbours 2 Cu at 2.41 Å, 1 Fe at 2.46 Å, 1 Sn at 2.55 Å
Se ×8 at 0.7484 0.7523 0.8698; neighbours 2 Cu at 2.41 Å, 1 Fe at 2.46 Å, 1 Sn at 2.55 Å
Volume 922.9 Å³ per formula unit, formation energy -0.424 eV/atom

### TbRhSn
Space group P-62m (No. 189), 9 atoms in the conventional cell
Cell: a = 7.495 Å, c = 3.798 Å
Tb ×3 at 0.4067 0.0000 0.0000; neighbours 5 Rh at 2.96–3.05 Å, 6 Sn at 3.14–3.28 Å, 6 Tb at 3.80–3.94 Å
Sn ×3 at 0.7396 0.0000 0.5000; neighbours 4 Rh at 2.72–2.81 Å, 6 Tb at 3.14–3.28 Å, 2 Sn at 3.38 Å
Rh ×2 at 0.3333 0.6667 0.5000; neighbours 3 Sn at 2.81 Å, 6 Tb at 2.96 Å
Rh ×1 at 0.0000 0.0000 0.0000; neighbours 6 Sn at 2.72 Å, 3 Tb at 3.05 Å
Volume 61.6 Å³ per formula unit, formation energy -0.982 eV/atom
Same arrangement of atoms: DyPdTl, CeAuCd, MgYPd, HoPdTl

### Pd2BiO4
Space group P4/nmm (No. 129), 14 atoms in the conventional cell, origin choice 2
Cell: a = 6.636 Å, c = 4.444 Å
Bi ×2 at 0.2500 0.2500 0.5048; neighbours 4 O at 2.19 Å
Pd ×4 at 0.0000 0.5000 0.0000; neighbours 4 O at 1.98 Å
O ×8 at 0.5317 0.2500 0.7630; neighbours 2 Pd at 1.98 Å, 1 Bi at 2.19 Å
Volume 97.8 Å³ per formula unit, formation energy -0.568 eV/atom

### KMnHP3O10
Space group P1 (No. 1), 32 atoms in the conventional cell
Cell: a = 7.098 Å, b = 7.316 Å, c = 8.993 Å, α = 70.84 °, β = 74.43 °, γ = 70.39 °
K ×1 at 0.4150 0.5579 0.2085; neighbours 10 O at 2.72–3.50 Å
K ×1 at 0.5840 0.4475 0.7222; neighbours 7 O at 2.63–3.35 Å
Mn ×1 at 0.0007 0.4944 0.0048; neighbours 6 O at 1.90–2.19 Å
Mn ×1 at 0.4943 0.0044 0.5041; neighbours 6 O at 1.86–2.22 Å
P ×1 at 0.2400 0.1029 0.2289; neighbours 4 O at 1.49–1.62 Å
P ×1 at 0.7667 0.8849 0.7758; neighbours 4 O at 1.49–1.58 Å
P ×1 at 0.1665 0.3045 0.7125; neighbours 4 O at 1.49–1.64 Å
P ×1 at 0.8212 0.6990 0.2923; neighbours 4 O at 1.49–1.61 Å
P ×1 at 0.1672 0.8869 0.8059; neighbours 4 O at 1.48–1.58 Å
P ×1 at 0.8314 0.1119 0.2053; neighbours 4 O at 1.48–1.58 Å
H ×1 at 0.0057 0.5226 0.4751; neighbours 1 O at 1.03 Å
H ×1 at 0.5334 0.9995 0.9742; neighbours 1 O at 1.01 Å
O ×1 at 0.0221 0.0532 0.2844; neighbours 2 P at 1.56–1.62 Å
O ×1 at 0.9769 0.9394 0.7244; neighbours 2 P at 1.58 Å
O ×1 at 0.9794 0.3897 0.6390; neighbours 1 P at 1.49 Å, 1 K at 2.63 Å
O ×1 at 0.0205 0.6161 0.3608; neighbours 1 H at 1.03 Å, 1 P at 1.55 Å, 1 K at 2.72 Å
O ×1 at 0.2004 0.3230 0.1327; neighbours 1 P at 1.53 Å, 1 Mn at 1.91 Å, 1 K at 2.97 Å
O ×1 at 0.7920 0.6734 0.8806; neighbours 1 P at 1.50 Å, 1 Mn at 1.94 Å, 2 K at 3.35–3.50 Å
O ×1 at 0.1513 0.0879 0.8394; neighbours 2 P at 1.56–1.64 Å
O ×1 at 0.8411 0.9109 0.1699; neighbours 2 P at 1.58–1.61 Å
O ×1 at 0.2835 0.0830 0.3902; neighbours 1 P at 1.51 Å, 1 Mn at 1.86 Å
O ×1 at 0.7114 0.9179 0.6185; neighbours 1 P at 1.49 Å, 1 Mn at 1.90 Å
O ×1 at 0.1785 0.4216 0.8213; neighbours 1 P at 1.53 Å, 1 Mn at 1.90 Å, 1 K at 2.83 Å
O ×1 at 0.8166 0.5762 0.1878; neighbours 1 P at 1.51 Å, 1 Mn at 1.93 Å, 1 K at 2.85 Å
O ×1 at 0.3644 0.2649 0.5980; neighbours 1 P at 1.50 Å, 1 Mn at 2.16 Å, 2 K at 2.96–3.45 Å
O ×1 at 0.6363 0.7294 0.4177; neighbours 1 P at 1.49 Å, 1 Mn at 2.22 Å, 2 K at 2.85–3.47 Å
O ×1 at 0.1567 0.7254 0.9571; neighbours 1 P at 1.48 Å, 1 Mn at 2.19 Å, 1 K at 2.98 Å
O ×1 at 0.8392 0.2728 0.0538; neighbours 1 P at 1.48 Å, 1 Mn at 2.16 Å, 1 K at 3.28 Å
O ×1 at 0.3845 0.9586 0.1380; neighbours 1 P at 1.49 Å, 1 K at 2.73 Å
O ×1 at 0.6224 0.0406 0.8670; neighbours 1 H at 1.01 Å, 1 P at 1.55 Å, 1 K at 2.78 Å
O ×1 at 0.6437 0.1621 0.3275; neighbours 1 P at 1.51 Å, 1 Mn at 1.92 Å, 1 K at 2.81 Å
O ×1 at 0.3533 0.8376 0.6823; neighbours 1 P at 1.51 Å, 1 Mn at 1.93 Å, 1 K at 2.73 Å
Volume 204.5 Å³ per formula unit, formation energy -2.340 eV/atom

### TiH12N3F7
Space group P1 (No. 1), 23 atoms in the conventional cell
Cell: a = 6.540 Å, b = 6.915 Å, c = 7.355 Å, α = 101.40 °, β = 100.97 °, γ = 112.15 °
Ti ×1 at 0.1340 0.1425 0.5173; neighbours 1 N at 1.69 Å, 3 F at 1.85–1.93 Å
H ×1 at 0.7777 0.7115 0.0445
H ×1 at 0.6493 0.8713 0.5977; neighbours 1 F at 0.94 Å
H ×1 at 0.0762 0.0739 0.0274; neighbours 1 H at 0.74 Å
H ×1 at 0.3357 0.8442 0.2925; neighbours 1 N at 1.03 Å
H ×1 at 0.4349 0.5076 0.1057; neighbours 1 N at 1.02 Å
H ×1 at 0.1736 0.5106 0.0536; neighbours 1 N at 1.03 Å
H ×1 at 0.2949 0.5082 0.2747; neighbours 1 N at 1.05 Å
H ×1 at 0.5402 0.3326 0.7950; neighbours 1 N at 1.01 Å
H ×1 at 0.8862 0.2679 0.7808; neighbours 1 F at 0.95 Å
H ×1 at 0.1220 0.0795 0.9426; neighbours 1 H at 0.74 Å
H ×1 at 0.5318 0.1652 0.1067; neighbours 1 F at 0.93 Å
H ×1 at 0.6987 0.7074 0.9548
N ×1 at 0.4441 0.8012 0.2254; neighbours 1 H at 1.03 Å, 1 F at 1.43 Å, 1 N at 1.43 Å
N ×1 at 0.3299 0.5674 0.1583; neighbours 3 H at 1.02–1.05 Å, 1 N at 1.43 Å
N ×1 at 0.3757 0.2587 0.7068; neighbours 1 H at 1.01 Å, 1 Ti at 1.69 Å
F ×1 at 0.1379 0.3261 0.3644; neighbours 1 Ti at 1.85 Å
F ×1 at 0.9013 0.3841 0.8850; neighbours 1 H at 0.95 Å
F ×1 at 0.5168 0.7443 0.5803; neighbours 1 H at 0.94 Å
F ×1 at 0.5889 0.3138 0.1670; neighbours 1 H at 0.93 Å
F ×1 at 0.8742 0.0910 0.6189; neighbours 1 Ti at 1.93 Å
F ×1 at 0.1186 0.8911 0.3562; neighbours 1 Ti at 1.86 Å
F ×1 at 0.3999 0.8597 0.0515; neighbours 1 N at 1.43 Å
Volume 288.9 Å³ per formula unit, formation energy -1.022 eV/atom

### Sr2EuBiO6
Space group Fm-3m (No. 225), 40 atoms in the conventional cell
Cell: a = 8.525 Å
Sr ×8 at 0.2500 0.7500 0.7500; neighbours 12 O at 3.02 Å
Eu ×4 at 0.5000 0.0000 0.0000; neighbours 6 O at 2.21 Å
Bi ×4 at 0.5000 0.0000 0.5000; neighbours 6 O at 2.05 Å
O ×24 at 0.7405 0.0000 0.5000; neighbours 1 Bi at 2.05 Å, 1 Eu at 2.21 Å, 4 Sr at 3.02 Å
Volume 154.9 Å³ per formula unit, formation energy -2.472 eV/atom
Same arrangement of atoms: Sr2ScOsO6, Cs2AgAsF6, K2NaMoF6, Cs2NaRhF6

### LaSeO3F
Space group P2_1/c (No. 14), 72 atoms in the conventional cell
Cell: a = 17.996 Å, b = 7.120 Å, c = 8.425 Å, β = 96.80 °
La ×4 at 0.3465 0.3308 0.3816; neighbours 4 F at 2.45–2.98 Å, 6 O at 2.45–2.80 Å
La ×4 at 0.5464 0.3251 0.1999; neighbours 7 F at 2.38–3.06 Å, 4 O at 2.51–2.93 Å
La ×4 at 0.9509 0.8199 0.1858; neighbours 10 O at 2.48–2.79 Å
Se ×4 at 0.1973 0.0948 0.0928; neighbours 3 O at 1.69 Å
Se ×4 at 0.8999 0.3207 0.0213; neighbours 3 O at 1.68–1.72 Å
Se ×4 at 0.6966 0.1755 0.4765; neighbours 3 O at 1.67–1.70 Å
O ×4 at 0.6546 0.0188 0.5898; neighbours 1 Se at 1.70 Å, 2 La at 2.50 Å
O ×4 at 0.3302 0.8885 0.7124; neighbours 1 Se at 1.67 Å, 2 La at 2.45–2.72 Å
O ×4 at 0.0604 0.9112 0.6317; neighbours 1 Se at 1.68 Å, 2 La at 2.48–2.65 Å
O ×4 at 0.2702 0.2555 0.6235; neighbours 1 Se at 1.69 Å, 2 La at 2.51–2.64 Å
O ×4 at 0.6351 0.3577 0.4742; neighbours 1 Se at 1.70 Å, 3 La at 2.53–2.93 Å
O ×4 at 0.1973 0.0664 0.8937; neighbours 1 Se at 1.69 Å, 2 La at 2.79 Å
O ×4 at 0.0338 0.6491 0.4355; neighbours 1 Se at 1.72 Å, 3 La at 2.58–2.73 Å
O ×4 at 0.1208 0.2659 0.5880; neighbours 1 Se at 1.69 Å, 2 La at 2.50–2.53 Å
O ×4 at 0.0776 0.9654 0.3208; neighbours 1 Se at 1.69 Å, 2 La at 2.57–2.64 Å
F ×4 at 0.5849 0.7104 0.3469; neighbours 4 La at 2.48–3.06 Å
F ×4 at 0.4638 0.4938 0.3494; neighbours 3 La at 2.38–2.45 Å
F ×4 at 0.4962 0.1469 0.4173; neighbours 4 La at 2.45–2.98 Å
Volume 89.3 Å³ per formula unit, formation energy -2.661 eV/atom

### Y2Pd14B5
Space group I4_1/amd (No. 141), 84 atoms in the conventional cell, origin choice 2
Cell: a = 8.179 Å, c = 16.873 Å
Y ×8 at 0.5000 0.7500 0.1577; neighbours 14 Pd at 2.74–3.36 Å, 4 B at 3.10 Å
B ×4 at 0.5000 0.2500 0.1250; neighbours 4 Pd at 2.18 Å
B ×16 at 0.2116 0.5000 0.0000; neighbours 7 Pd at 2.16–2.36 Å, 2 Y at 3.10 Å
Pd ×16 at 0.1686 0.7500 0.1818; neighbours 2 B at 2.18 Å, 9 Pd at 2.66–2.96 Å, 2 Y at 2.74–3.04 Å
Pd ×16 at 0.3114 0.5614 0.8750; neighbours 3 B at 2.18–2.32 Å, 10 Pd at 2.66–3.12 Å, 2 Y at 3.03 Å
Pd ×8 at 0.5000 0.5000 0.0000; neighbours 2 B at 2.36 Å, 8 Pd at 2.66–2.72 Å, 2 Y at 3.36 Å
Pd ×16 at 0.0000 0.4651 0.2308; neighbours 2 B at 2.16 Å, 9 Pd at 2.72–3.12 Å, 2 Y at 2.92–3.00 Å
Volume 282.2 Å³ per formula unit, formation energy -0.483 eV/atom